# Crystal structures (computed, ±0.7 kcal/mol per atom)

AgCrO2
Space group R-3m (No. 166), 12 atoms in the conventional cell
Cell: a = 2.976 Å, c = 18.440 Å
Cr ×3 at 0.6667 0.3333 0.8333
Ag ×3 at 0.0000 0.0000 0.0000
O ×6 at 0.0000 0.0000 0.8873
Volume 47.2 Å³ per formula unit, formation energy -149 kcal/mol
Same arrangement of atoms: AgGaO2, CuAuO2, CrAuS2

AgCrP2Se6
Space group C2 (No. 5), 20 atoms in the conventional cell
Cell: a = 6.300 Å, b = 10.916 Å, c = 6.954 Å, β = 106.92 °
Cr ×2 at 0.0000 0.3328 0.5000
Ag ×2 at 0.5000 0.1675 0.5000
P ×4 at 0.9471 0.0002 0.3355
Se ×4 at 0.2237 0.3419 0.2481
Se ×4 at 0.7805 0.1766 0.2441
Se ×4 at 0.7540 0.4811 0.2476
Volume 228.8 Å³ per formula unit, formation energy -78 kcal/mol